Relaxed crystal structures (calculated, ±0.03 eV/atom)

### Li3WP3O11
Space group P-1 (No. 2), 36 atoms in the conventional cell
Cell: a = 6.259 Å, b = 8.026 Å, c = 8.038 Å, α = 108.71 °, β = 98.60 °, γ = 96.91 °
Li ×2; neighbours 4 O at 1.91–2.11 Å
Li ×2; neighbours 4 O at 1.90–2.16 Å
Li ×2; neighbours 5 O at 1.94–2.25 Å
P ×2; neighbours 4 O at 1.50–1.61 Å
P ×2; neighbours 4 O at 1.48–1.61 Å
P ×2; neighbours 4 O at 1.52–1.55 Å
W ×2; neighbours 7 O at 2.06–2.12 Å
O ×2; neighbours 1 P at 1.50 Å, 2 Li at 1.90–2.08 Å
O ×2; neighbours 1 P at 1.48 Å, 2 Li at 1.91–2.16 Å
O ×2; neighbours 1 P at 1.50 Å, 1 W at 2.07 Å
O ×2; neighbours 2 P at 1.61 Å, 1 Li at 2.06 Å
O ×2; neighbours 1 P at 1.52 Å, 1 W at 2.09 Å, 1 Li at 2.19 Å
O ×2; neighbours 1 P at 1.53 Å, 1 W at 2.09 Å, 1 Li at 2.11 Å
O ×2; neighbours 1 P at 1.55 Å, 1 Li at 1.97 Å, 1 W at 2.12 Å
O ×2; neighbours 1 P at 1.55 Å, 1 W at 2.08 Å, 1 Li at 2.25 Å
O ×2; neighbours 1 P at 1.52 Å, 3 Li at 1.94–2.11 Å
O ×2; neighbours 1 P at 1.52 Å, 1 W at 2.06 Å
O ×2; neighbours 1 P at 1.54 Å, 1 Li at 2.06 Å, 1 W at 2.07 Å
Volume 186.0 Å³ per formula unit, formation energy -2.409 eV/atom

### LiW2PO8
Space group P2_12_12_1 (No. 19), 48 atoms in the conventional cell
Cell: a = 5.190 Å, b = 6.578 Å, c = 17.488 Å
Li ×4; neighbours 4 O at 2.02–2.32 Å
P ×4; neighbours 4 O at 1.51–1.55 Å
W ×4; neighbours 6 O at 1.82–2.17 Å
W ×4; neighbours 6 O at 1.86–2.11 Å
O ×4; neighbours 1 P at 1.53 Å, 1 Li at 2.02 Å, 1 W at 2.11 Å
O ×4; neighbours 2 W at 1.86 Å
O ×4; neighbours 1 P at 1.54 Å, 1 W at 2.08 Å, 1 Li at 2.12 Å
O ×4; neighbours 2 W at 1.82–1.99 Å, 1 Li at 2.32 Å
O ×4; neighbours 1 P at 1.51 Å, 1 W at 2.07 Å
O ×4; neighbours 2 W at 1.82–1.89 Å
O ×4; neighbours 2 W at 1.82–1.93 Å
O ×4; neighbours 1 P at 1.55 Å, 1 Li at 2.08 Å, 1 W at 2.17 Å
Volume 149.2 Å³ per formula unit, formation energy -2.299 eV/atom

### LiWP4O12
Space group C2/c (No. 15), 72 atoms in the conventional cell
Cell: a = 15.532 Å, b = 7.287 Å, c = 9.529 Å, β = 123.26 °
Li ×4; neighbours 4 O at 1.84–2.05 Å
P ×8; neighbours 4 O at 1.48–1.58 Å
P ×8; neighbours 4 O at 1.46–1.60 Å
W ×4; neighbours 6 O at 2.11 Å
O ×8; neighbours 1 P at 1.49 Å, 1 W at 2.12 Å
O ×8; neighbours 2 P at 1.58–1.59 Å
O ×8; neighbours 1 P at 1.48 Å, 1 W at 2.11 Å
O ×8; neighbours 2 P at 1.56–1.60 Å
O ×8; neighbours 1 P at 1.50 Å, 1 Li at 2.05 Å, 1 W at 2.11 Å
O ×8; neighbours 1 P at 1.46 Å, 1 Li at 1.84 Å
Volume 225.5 Å³ per formula unit, formation energy -2.272 eV/atom

### LiWP2O8
Space group P2_12_12 (No. 18), 24 atoms in the conventional cell
Cell: a = 6.705 Å, b = 7.811 Å, c = 5.282 Å
Li ×2; neighbours 4 O at 1.80–2.14 Å
P ×4; neighbours 4 O at 1.46–1.57 Å
W ×2; neighbours 6 O at 1.93–1.99 Å
O ×4; neighbours 1 P at 1.56 Å, 1 W at 1.93 Å
O ×4; neighbours 1 P at 1.57 Å, 1 W at 1.99 Å, 1 Li at 2.14 Å
O ×4; neighbours 1 P at 1.46 Å, 1 Li at 1.80 Å
O ×4; neighbours 1 P at 1.56 Å, 1 W at 1.97 Å
Volume 138.3 Å³ per formula unit, formation energy -2.330 eV/atom